Crystal structures (calculated, from a machine-learned potential, ±5 kJ/mol per atom)

### BaU2As2O22
Space group P2/c (No. 13), 54 atoms in the conventional cell
Cell: a = 7.161 Å, b = 7.237 Å, c = 16.171 Å, β = 100.07 °
Ba ×2 at 0.5000 0.0604 0.7500; neighbours 12 O at 2.70–3.58 Å
U ×4 at 0.2853 0.7530 0.5555; neighbours 6 O at 1.79–2.34 Å
As ×4 at 0.2546 0.2485 0.5085; neighbours 4 O at 1.67–1.70 Å
O ×4 at 0.3218 0.7642 0.6702; neighbours 1 U at 1.83 Å, 1 Ba at 2.70 Å
O ×4 at 0.2791 0.4450 0.5640; neighbours 1 As at 1.67 Å, 1 U at 2.23 Å
O ×4 at 0.3125 0.0722 0.5772; neighbours 1 As at 1.70 Å, 1 U at 2.34 Å, 1 Ba at 2.88 Å
O ×4 at 0.3980 0.2440 0.4366; neighbours 1 As at 1.68 Å, 1 U at 2.25 Å
O ×4 at 0.0303 0.2271 0.4585; neighbours 1 As at 1.67 Å, 1 U at 2.24 Å
O ×4 at 0.2660 0.7517 0.4435; neighbours 1 U at 1.79 Å
O ×4 at 0.9780 0.0398 0.6622; neighbours 1 O at 1.20 Å
O ×4 at 0.8423 0.9646 0.6817; neighbours 1 O at 1.20 Å, 1 Ba at 2.94 Å
O ×4 at 0.5985 0.4422 0.6832; neighbours 1 O at 1.26 Å, 1 Ba at 3.09 Å
O ×4 at 0.2395 0.4736 0.7741; neighbours 2 O at 1.26 Å, 1 Ba at 3.58 Å
O ×4 at 0.8257 0.3506 0.7791; neighbours 1 O at 1.27 Å, 1 Ba at 3.11 Å
Volume 412.5 Å³ per formula unit, formation energy -3989 kJ/mol

### BaVAsO6
Space group P2_1/c (No. 14), 36 atoms in the conventional cell
Cell: a = 5.628 Å, b = 10.202 Å, c = 8.934 Å, β = 90.76 °
Ba ×4 at 0.8458 0.6916 0.4136; neighbours 10 O at 2.60–3.43 Å
V ×4 at 0.6564 0.0905 0.4138; neighbours 6 O at 1.62–2.23 Å
As ×4 at 0.6574 0.1166 0.7786; neighbours 4 O at 1.65–1.71 Å
O ×4 at 0.9015 0.0811 0.8750; neighbours 1 As at 1.65 Å, 2 Ba at 2.60–2.82 Å
O ×4 at 0.4781 0.2703 0.3573; neighbours 1 As at 1.69 Å, 1 V at 2.15 Å, 2 Ba at 2.79–3.12 Å
O ×4 at 0.4880 0.0296 0.2338; neighbours 1 As at 1.70 Å, 1 V at 1.96 Å, 1 Ba at 2.82 Å
O ×4 at 0.9054 0.3652 0.8396; neighbours 1 V at 1.62 Å, 2 Ba at 2.74–3.14 Å
O ×4 at 0.6956 0.5622 0.9793; neighbours 2 V at 1.68–2.23 Å, 1 Ba at 2.72 Å
O ×4 at 0.7166 0.3213 0.1059; neighbours 1 As at 1.71 Å, 1 V at 1.96 Å, 2 Ba at 2.80–3.43 Å
Volume 128.2 Å³ per formula unit, formation energy -2107 kJ/mol

### BaV4As4O19
Space group Pnma (No. 62), 112 atoms in the conventional cell
Cell: a = 17.497 Å, b = 7.592 Å, c = 11.026 Å
Ba ×4 at 0.7689 0.7500 0.3732; neighbours 12 O at 2.74–2.99 Å
V ×8 at 0.3785 0.5523 0.3970; neighbours 6 O at 1.60–2.28 Å
V ×8 at 0.8838 0.5490 0.6431; neighbours 6 O at 1.60–2.26 Å
As ×4 at 0.2747 0.2500 0.2630; neighbours 4 O at 1.66–1.73 Å
As ×4 at 0.4692 0.7500 0.1256; neighbours 4 O at 1.66–1.71 Å
As ×4 at 0.4800 0.7500 0.6262; neighbours 4 O at 1.65–1.71 Å
As ×4 at 0.2215 0.7500 0.4915; neighbours 4 O at 1.66–1.73 Å
O ×4 at 0.0896 0.2500 0.5018; neighbours 1 As at 1.71 Å, 2 V at 2.26 Å, 1 Ba at 2.83 Å
O ×8 at 0.8253 0.4347 0.2400; neighbours 1 As at 1.66 Å, 1 V at 1.99 Å, 1 Ba at 2.98 Å
O ×8 at 0.6594 0.9416 0.2475; neighbours 1 V at 1.60 Å, 1 Ba at 2.78 Å
O ×8 at 0.3378 0.0578 0.5023; neighbours 1 V at 1.60 Å, 1 Ba at 2.74 Å
O ×4 at 0.2928 0.7500 0.3868; neighbours 1 As at 1.70 Å, 2 V at 2.12 Å, 1 Ba at 2.90 Å
O ×4 at 0.0744 0.2500 0.9978; neighbours 1 As at 1.71 Å, 2 V at 2.04 Å
O ×8 at 0.1712 0.9346 0.4949; neighbours 1 As at 1.66 Å, 1 V at 2.00 Å, 1 Ba at 2.99 Å
O ×8 at 0.5199 0.9349 0.1232; neighbours 1 As at 1.66 Å, 1 V at 1.91 Å
O ×4 at 0.4275 0.7500 0.7556; neighbours 1 As at 1.70 Å, 2 V at 2.04 Å
O ×4 at 0.7035 0.2500 0.1335; neighbours 1 As at 1.69 Å, 2 V at 2.16 Å, 1 Ba at 2.91 Å
O ×8 at 0.0255 0.5599 0.8728; neighbours 1 As at 1.65 Å, 1 V at 1.90 Å
O ×4 at 0.2270 0.2500 0.1256; neighbours 2 As at 1.73 Å
O ×4 at 0.5903 0.2500 0.7510; neighbours 1 As at 1.71 Å, 2 V at 2.28 Å, 1 Ba at 2.81 Å
Volume 366.2 Å³ per formula unit, formation energy -5703 kJ/mol

### BaZnAs2O7
Space group P2_1/c (No. 14), 44 atoms in the conventional cell
Cell: a = 5.620 Å, b = 8.502 Å, c = 14.408 Å, β = 112.82 °
Ba ×4 at 0.0015 0.8462 0.2853; neighbours 10 O at 2.63–3.63 Å
Zn ×4 at 0.7195 0.3519 0.8873; neighbours 5 O at 1.99–2.12 Å
As ×4 at 0.4080 0.4672 0.6569; neighbours 4 O at 1.65–1.74 Å
As ×4 at 0.6573 0.8137 0.4867; neighbours 4 O at 1.67–1.75 Å
O ×4 at 0.3291 0.1128 0.0371; neighbours 2 As at 1.74 Å
O ×4 at 0.3229 0.8790 0.7647; neighbours 1 As at 1.67 Å, 1 Zn at 2.12 Å, 2 Ba at 2.73–2.88 Å
O ×4 at 0.9067 0.6638 0.0966; neighbours 1 As at 1.67 Å, 1 Zn at 2.03 Å, 2 Ba at 2.99–3.13 Å
O ×4 at 0.8389 0.9402 0.8100; neighbours 1 As at 1.65 Å, 2 Ba at 2.63–2.67 Å
O ×4 at 0.3629 0.6506 0.9844; neighbours 1 As at 1.67 Å, 1 Zn at 2.07 Å, 1 Ba at 2.80 Å
O ×4 at 0.3056 0.0932 0.6093; neighbours 1 As at 1.68 Å, 1 Zn at 2.06 Å, 2 Ba at 2.75–3.63 Å
O ×4 at 0.5156 0.1542 0.8516; neighbours 1 As at 1.66 Å, 1 Zn at 1.99 Å, 1 Ba at 2.81 Å
Volume 158.7 Å³ per formula unit, formation energy -2187 kJ/mol

### BaPd2As2
Space group P4/mmm (No. 123), 5 atoms in the conventional cell
Cell: a = 4.327 Å, c = 5.713 Å
Ba ×1 at 0.5000 0.5000 0.0000; neighbours 8 As at 3.42 Å, 8 Pd at 3.58 Å, 4 Ba at 4.33 Å
As ×2 at 0.0000 0.0000 0.7342; neighbours 4 Pd at 2.54 Å, 1 As at 2.68 Å, 4 Ba at 3.42 Å
Pd ×2 at 0.0000 0.5000 0.5000; neighbours 4 As at 2.54 Å, 4 Pd at 3.06 Å, 4 Ba at 3.58 Å
Volume 107.0 Å³ per formula unit, formation energy -413 kJ/mol
Same arrangement of atoms: BaPd2P2

### BaPdAs2
Space group Cmcm (No. 63), 16 atoms in the conventional cell
Cell: a = 4.636 Å, b = 17.281 Å, c = 4.565 Å
Ba ×4 at 0.5000 0.1060 0.7500; neighbours 10 As at 3.38–3.46 Å, 5 Pd at 3.53–3.60 Å, 6 Ba at 4.32–4.64 Å
As ×4 at 0.5000 0.4628 0.7500; neighbours 1 Pd at 2.56 Å, 2 As at 2.62 Å, 6 Ba at 3.39–3.46 Å
As ×4 at 0.5000 0.2504 0.2500; neighbours 4 Pd at 2.54–2.58 Å, 4 Ba at 3.38 Å
Pd ×4 at 0.0000 0.1855 0.2500; neighbours 5 As at 2.54–2.58 Å, 5 Ba at 3.53–3.60 Å
Volume 91.4 Å³ per formula unit, formation energy -355 kJ/mol

### BaPd2As2
Space group I4/mmm (No. 139), 20 atoms in the conventional cell
Cell: a = 4.467 Å, c = 20.555 Å
Ba ×4 at 0.0000 0.0000 0.6243; neighbours 8 As at 3.37–3.42 Å, 9 Pd at 3.39–3.75 Å, 5 Ba at 4.47–5.11 Å
As ×4 at 0.5000 0.0000 0.7500; neighbours 4 Pd at 2.52 Å, 4 Ba at 3.42 Å
As ×4 at 0.0000 0.0000 0.9330; neighbours 5 Pd at 2.59–2.62 Å, 1 As at 2.76 Å, 4 Ba at 3.37 Å
Pd ×4 at 0.5000 0.0000 0.0000; neighbours 4 As at 2.62 Å, 4 Pd at 3.16 Å, 4 Ba at 3.39 Å
Pd ×4 at 0.5000 0.5000 0.6932; neighbours 5 As at 2.52–2.59 Å, 5 Ba at 3.46–3.75 Å
Volume 102.5 Å³ per formula unit, formation energy -420 kJ/mol

### BaPd2As2
Space group I4/mmm (No. 139), 10 atoms in the conventional cell
Cell: a = 4.455 Å, c = 10.326 Å
Ba ×2 at 0.5000 0.5000 0.5000; neighbours 8 Pd at 3.41 Å, 10 As at 3.41–3.85 Å, 4 Ba at 4.46 Å
As ×4 at 0.5000 0.5000 0.1275; neighbours 4 Pd at 2.56 Å, 1 As at 2.63 Å, 5 Ba at 3.41–3.85 Å
Pd ×4 at 0.5000 0.0000 0.2500; neighbours 4 As at 2.56 Å, 4 Pd at 3.15 Å, 4 Ba at 3.41 Å
Volume 102.5 Å³ per formula unit, formation energy -404 kJ/mol
Same arrangement of atoms: SrRu2Ge2, GdNi2Ge2, CeRu2P2, ErNi2P2